# Sc5Sb3 polymorphs (computed, machine-learned potential, ±7 meV/atom)

A) Pnma, 181.8 Å³ per formula unit, relative energy 2 meV/atom
   Sc: 5 Sb at 2.84–3.25 Å, 10 Sc at 3.08–4.24 Å
   Sc: 6 Sb at 2.87–3.22 Å, 10 Sc at 3.24–4.24 Å
   Sc: 5 Sb at 2.91–2.96 Å, 8 Sc at 3.08–3.69 Å
   Sc: 5 Sb at 2.83–3.08 Å, 10 Sc at 3.16–4.12 Å
   Sb: 8 Sc at 2.83–3.22 Å
   Sb: 9 Sc at 2.94–3.25 Å

B) Pnma, 181.1 Å³ per formula unit, relative energy 0 meV/atom
   Sc: 5 Sb at 2.93–2.97 Å, 8 Sc at 3.08–3.50 Å
   Sc: 5 Sb at 2.86–3.08 Å, 10 Sc at 3.18–4.10 Å
   Sc: 6 Sb at 2.88–3.14 Å, 8 Sc at 3.20–3.82 Å
   Sc: 5 Sb at 2.85–3.19 Å, 9 Sc at 3.08–4.10 Å
   Sb: 8 Sc at 2.85–3.14 Å
   Sb: 9 Sc at 2.94–3.19 Å

* * *

# Sc6N2O5 polymorphs

A) P1, 150.3 Å³ per formula unit, energy above the lowest 28 meV/atom; a = 5.403 Å, b = 5.409 Å, c = 5.412 Å, α = 99.8 °, β = 99.9 °, γ = 99.7 °
   Sc: 4 to 5 O at 2.13–2.28 Å, 1 to 2 N at 2.13–2.23 Å
   N: 5 to 6 Sc at 2.13–2.23 Å
   O: 5 Sc at 2.13–2.28 Å

B) C2/m, 148.9 Å³ per formula unit, energy above the lowest 0 meV/atom; a = 9.906 Å, b = 4.372 Å, c = 6.952 Å, β = 98.4 °
   Sc: 1 to 3 N at 2.14–2.26 Å, 3 to 5 O at 2.14–2.26 Å
   N: 6 Sc at 2.14–2.26 Å
   O: 4 to 5 Sc at 2.14–2.26 Å

* * *

# ScAgSn polymorphs

1) Ima2, 62.0 Å³ per formula unit, relative energy 0 meV/atom; a = 8.627 Å, b = 12.200 Å, c = 7.066 Å
   Sc (0.750, 0.207, 0.464): 5 Sn at 3.00–3.16 Å, 6 Ag at 3.10–3.33 Å, 4 Sc at 3.59–3.73 Å
   Sc (0.750, 0.771, 0.489): 6 Sn at 2.99–3.58 Å, 6 Ag at 3.15–3.69 Å, 4 Sc at 3.49–3.63 Å
   Sc (0.250, 0.002, 0.821): 5 Sn at 2.99–3.08 Å, 6 Ag at 3.13–3.54 Å, 4 Sc at 3.49–3.73 Å
   Ag (0.500, 0.000, 0.501): 4 Sn at 2.72–2.78 Å, 2 Ag at 3.00 Å, 6 Sc at 3.13–3.53 Å
   Ag (0.023, 0.878, 0.133): 4 Sn at 2.72–2.79 Å, 2 Ag at 2.99 Å, 6 Sc at 3.10–3.69 Å
   Sn (0.750, 0.978, 0.256): 6 Ag at 2.76–2.79 Å, 4 Sc at 3.02–3.58 Å
   Sn (0.003, 0.667, 0.257): 3 Ag at 2.72 Å, 6 Sc at 2.99–3.01 Å
2) P-62m, 62.1 Å³ per formula unit, relative energy 0 meV/atom; a = 7.086 Å, c = 4.286 Å
   Sc (0.000, 0.432, 0.000): 5 Sn at 3.00–3.06 Å, 6 Ag at 3.13–3.42 Å, 4 Sc at 3.64 Å
   Ag (0.000, 0.753, 0.500): 4 Sn at 2.72–2.77 Å, 2 Ag at 3.03 Å, 6 Sc at 3.13–3.42 Å
   Sn (0.667, 0.333, 0.500): 3 Ag at 2.72 Å, 6 Sc at 3.00 Å
   Sn (0.000, 0.000, 0.000): 6 Ag at 2.77 Å, 3 Sc at 3.06 Å

* * *

# ScAl polymorphs

a) Pm-3m, 37.9 Å³ per formula unit, relative energy 0 meV/atom
   Sc: 8 Al at 2.91 Å, 6 Sc at 3.36 Å
   Al: 8 Sc at 2.91 Å

b) Cmcm, 39.9 Å³ per formula unit, relative energy 30 meV/atom
   Sc: 7 Al at 2.92–3.05 Å, 8 Sc at 3.33–4.18 Å
   Al: 2 Al at 2.67 Å, 7 Sc at 2.92–3.05 Å